Relaxed crystal structures (computed, ±0.03 eV per atom)

BaB5O10
Space group P-1 (No. 2), 32 atoms in the conventional cell
Cell: a = 6.730 Å, b = 6.793 Å, c = 9.784 Å, α = 85.58 °, β = 87.78 °, γ = 60.65 °
Ba ×2 at 0.6733 0.6413 0.1182; neighbours 11 O at 2.63–3.16 Å
B ×2 at 0.7318 0.5308 0.5884; neighbours 3 O at 1.33–1.46 Å
B ×2 at 0.0940 0.1226 0.1744; neighbours 3 O at 1.35–1.40 Å
B ×2 at 0.7796 0.0482 0.1606; neighbours 3 O at 1.36–1.38 Å
B ×2 at 0.1661 0.7268 0.2093; neighbours 4 O at 1.45–1.49 Å
B ×2 at 0.6482 0.6944 0.8021; neighbours 4 O at 1.44–1.51 Å
O ×2 at 0.1642 0.6821 0.3575; neighbours 2 B at 1.33–1.46 Å
O ×2 at 0.5556 0.1192 0.1358; neighbours 2 B at 1.36–1.48 Å, 2 Ba at 2.90–2.96 Å
O ×2 at 0.6771 0.4760 0.8586; neighbours 2 B at 1.45 Å, 2 Ba at 2.83–2.85 Å
O ×2 at 0.2419 0.8983 0.1802; neighbours 2 B at 1.35–1.49 Å, 1 Ba at 2.63 Å
O ×2 at 0.8513 0.7094 0.8480; neighbours 2 B at 1.36–1.51 Å, 2 Ba at 2.92–2.96 Å
O ×2 at 0.8589 0.1975 0.1796; neighbours 2 B at 1.38–1.40 Å, 1 Ba at 2.66 Å
O ×2 at 0.6323 0.7198 0.6552; neighbours 2 B at 1.33–1.44 Å
O ×2 at 0.9318 0.8245 0.1555; neighbours 2 B at 1.36–1.48 Å, 1 Ba at 2.64 Å
O ×2 at 0.7304 0.5481 0.4392; neighbours 1 O at 1.34 Å, 1 B at 1.46 Å, 1 Ba at 3.16 Å
O ×2 at 0.6342 0.7633 0.3886; neighbours 1 O at 1.34 Å, 1 Ba at 2.80 Å
Volume 194.4 Å³ per formula unit, formation energy -40.78 eV per formula unit

BaB8O13
Space group P4_122 (No. 91), 88 atoms in the conventional cell
Cell: a = 8.608 Å, c = 13.054 Å
Ba ×4 at 0.5000 0.0345 0.5000; neighbours 10 O at 2.69–3.34 Å
B ×8 at 0.2824 0.5748 0.9977; neighbours 3 O at 1.35–1.39 Å
B ×8 at 0.2366 0.3112 0.0350; neighbours 3 O at 1.35–1.39 Å
B ×8 at 0.1306 0.0612 0.1121; neighbours 3 O at 1.35–1.37 Å
B ×4 at 0.3713 0.3713 0.8750; neighbours 4 O at 1.46–1.49 Å
B ×4 at 0.7843 0.2157 0.6250; neighbours 4 O at 1.46–1.49 Å
O ×8 at 0.1994 0.4653 0.0531; neighbours 2 B at 1.39 Å, 1 Ba at 2.95 Å
O ×8 at 0.3503 0.5323 0.9085; neighbours 2 B at 1.35–1.46 Å
O ×8 at 0.3332 0.2625 0.9600; neighbours 2 B at 1.35–1.49 Å, 1 Ba at 2.98 Å
O ×8 at 0.2456 0.9545 0.1201; neighbours 2 B at 1.35–1.49 Å, 1 Ba at 2.69 Å
O ×8 at 0.2887 0.7232 0.0328; neighbours 2 B at 1.36–1.46 Å, 1 Ba at 2.80 Å
O ×8 at 0.1535 0.2145 0.0962; neighbours 2 B at 1.35 Å, 1 Ba at 3.34 Å
O ×4 at 0.0219 0.9781 0.6250; neighbours 2 B at 1.37 Å
Volume 241.8 Å³ per formula unit, formation energy -62.22 eV per formula unit

Ba3B2O6
Space group R-3c (No. 167), 66 atoms in the conventional cell
Cell: a = 9.468 Å, c = 13.358 Å
Ba ×18 at 0.6831 0.6667 0.9167; neighbours 8 O at 2.65–3.12 Å
B ×12 at 0.0000 0.0000 0.3861; neighbours 3 O at 1.39 Å
O ×36 at 0.4769 0.6601 0.0533; neighbours 1 B at 1.39 Å, 4 Ba at 2.65–3.12 Å
Volume 172.8 Å³ per formula unit, formation energy -34.47 eV per formula unit
Same arrangement of atoms: Sr3B2O6, Ca3B2O6, Eu3B2O6

BaB4O7
Space group P2_1/c (No. 14), 96 atoms in the conventional cell
Cell: a = 10.492 Å, b = 8.207 Å, c = 12.964 Å, β = 104.79 °
Ba ×4 at 0.1056 0.6179 0.7035; neighbours 11 O at 2.69–3.38 Å
Ba ×4 at 0.4624 0.2391 0.6057; neighbours 10 O at 2.63–3.34 Å
B ×4 at 0.0113 0.7127 0.4473; neighbours 3 O at 1.36–1.39 Å
B ×4 at 0.1361 0.0900 0.5065; neighbours 3 O at 1.35–1.40 Å
B ×4 at 0.3949 0.8272 0.6076; neighbours 3 O at 1.37 Å
B ×4 at 0.1822 0.3071 0.1945; neighbours 4 O at 1.44–1.51 Å
B ×4 at 0.2464 0.6328 0.4851; neighbours 4 O at 1.44–1.50 Å
B ×4 at 0.2803 0.3800 0.3822; neighbours 3 O at 1.37 Å
B ×4 at 0.3688 0.1333 0.3109; neighbours 4 O at 1.44–1.52 Å
B ×4 at 0.2871 0.9155 0.4256; neighbours 4 O at 1.45–1.48 Å
O ×4 at 0.3636 0.2492 0.3950; neighbours 2 B at 1.37–1.46 Å, 1 Ba at 2.66 Å
O ×4 at 0.3139 0.8056 0.0946; neighbours 2 B at 1.37–1.50 Å, 1 Ba at 2.96 Å
O ×4 at 0.2032 0.4181 0.1106; neighbours 2 B at 1.35–1.48 Å, 1 Ba at 3.03 Å
O ×4 at 0.2578 0.7446 0.4024; neighbours 2 B at 1.44 Å, 2 Ba at 2.89–2.97 Å
O ×4 at 0.1075 0.6012 0.4851; neighbours 2 B at 1.36–1.48 Å, 2 Ba at 2.84–3.38 Å
O ×4 at 0.3068 0.4776 0.4704; neighbours 2 B at 1.37–1.46 Å, 1 Ba at 2.85 Å
O ×4 at 0.1816 0.4015 0.2911; neighbours 2 B at 1.37–1.47 Å, 1 Ba at 3.04 Å
O ×4 at 0.0493 0.2264 0.1585; neighbours 2 B at 1.36–1.51 Å, 2 Ba at 2.91–2.99 Å
O ×4 at 0.4906 0.6408 0.2002; neighbours 2 B at 1.38–1.52 Å, 2 Ba at 2.63–3.34 Å
O ×4 at 0.0292 0.1970 0.4763; neighbours 2 B at 1.39 Å, 1 Ba at 2.84 Å
O ×4 at 0.3368 0.5302 0.8366; neighbours 2 B at 1.44 Å, 2 Ba at 2.67–2.69 Å
O ×4 at 0.8352 0.5059 0.0741; neighbours 2 B at 1.35–1.48 Å, 1 Ba at 2.97 Å
O ×4 at 0.2811 0.1815 0.2101; neighbours 2 B at 1.44 Å, 2 Ba at 2.68–3.06 Å
O ×4 at 0.3880 0.5659 0.0253; neighbours 2 B at 1.37–1.46 Å, 2 Ba at 2.75–2.95 Å
Volume 134.9 Å³ per formula unit, formation energy -35.23 eV per formula unit

Relaxed crystal structures (±0.7 kcal/mol per atom)

Ba2B2O5
Space group P2_1/c (No. 14), 36 atoms in the conventional cell
Cell: a = 8.407 Å, b = 5.491 Å, c = 12.167 Å, β = 92.10 °
Ba ×4 at 0.8831 0.5329 0.6334
Ba ×4 at 0.3785 0.5751 0.6534
B ×4 at 0.1601 0.0323 0.5794
B ×4 at 0.6638 0.0600 0.5950
O ×4 at 0.2439 0.8946 0.4988
O ×4 at 0.1475 0.2776 0.5733
O ×4 at 0.6094 0.2680 0.6419
O ×4 at 0.6436 0.8377 0.6395
O ×4 at 0.1053 0.8878 0.6606
Volume 140.3 Å³ per formula unit, formation energy -641 kcal/mol

BaB2O8
Space group P2_1/c (No. 14), 88 atoms in the conventional cell
Cell: a = 7.356 Å, b = 15.496 Å, c = 10.792 Å, β = 122.33 °
Ba ×4 at 0.5108 0.3546 0.2562
Ba ×4 at 0.0149 0.0882 0.2530
B ×4 at 0.7341 0.5458 0.4568
B ×4 at 0.7288 0.4504 0.9241
B ×4 at 0.7858 0.2287 0.5244
B ×4 at 0.2497 0.2780 0.4568
O ×4 at 0.2915 0.1227 0.1441
O ×4 at 0.1646 0.4268 0.3916
O ×4 at 0.8872 0.4840 0.4573
O ×4 at 0.5294 0.5093 0.3774
O ×4 at 0.4755 0.5134 0.1446
O ×4 at 0.1111 0.4820 0.0437
O ×4 at 0.7804 0.4274 0.0858
O ×4 at 0.7713 0.3760 0.8662
O ×4 at 0.0224 0.2684 0.0492
O ×4 at 0.8071 0.3465 0.1333
O ×4 at 0.6529 0.3059 0.8802
O ×4 at 0.7385 0.3041 0.5573
O ×4 at 0.3674 0.1938 0.1168
O ×4 at 0.2389 0.3464 0.3635
O ×4 at 0.2951 0.1978 0.4440
O ×4 at 0.9985 0.2224 0.9383
Volume 129.9 Å³ per formula unit, formation energy -373 kcal/mol